Relaxed crystal structure (calculated, ±3 kJ/mol per atom)

SnP4Cl24
Space group Pmc2_1 (No. 26), 116 atoms in the conventional cell
Cell: a = 13.869 Å, b = 14.360 Å, c = 14.497 Å
Sn ×2 at 0.0000 0.6238 0.7467; neighbours 6 Cl at 2.41–2.46 Å
Sn ×2 at 0.5000 0.9945 0.3734; neighbours 6 Cl at 2.41–2.45 Å
P ×2 at 0.0000 0.1252 0.7544; neighbours 6 Cl at 2.12–2.15 Å
P ×4 at 0.2492 0.7533 0.0013; neighbours 4 Cl at 1.93 Å
P ×4 at 0.2519 0.8758 0.6260; neighbours 4 Cl at 1.93–1.95 Å
P ×4 at 0.2486 0.6238 0.3736; neighbours 4 Cl at 1.93–1.95 Å
P ×2 at 0.5000 0.4980 0.1245; neighbours 6 Cl at 2.13–2.16 Å
Cl ×2 at 0.0000 0.2743 0.1125; neighbours 1 Sn at 2.43 Å
Cl ×2 at 0.0000 0.2411 0.3495; neighbours 1 Sn at 2.45 Å
Cl ×2 at 0.0000 0.0305 0.6391; neighbours 1 P at 2.15 Å
Cl ×2 at 0.0000 0.0089 0.8484; neighbours 1 P at 2.15 Å
Cl ×2 at 0.0000 0.4901 0.6411; neighbours 1 Sn at 2.46 Å
Cl ×2 at 0.0000 0.5228 0.8813; neighbours 1 Sn at 2.43 Å
Cl ×4 at 0.1531 0.8756 0.2548; neighbours 1 P at 2.12 Å
Cl ×4 at 0.1738 0.3762 0.2462; neighbours 1 Sn at 2.41 Å
Cl ×4 at 0.1683 0.8630 0.9976; neighbours 1 P at 1.94 Å
Cl ×4 at 0.1672 0.3559 0.5039; neighbours 1 P at 1.94 Å
Cl ×4 at 0.1689 0.8733 0.7327; neighbours 1 P at 1.93 Å
Cl ×4 at 0.1661 0.6203 0.2666; neighbours 1 P at 1.93 Å
Cl ×4 at 0.1696 0.3742 0.9841; neighbours 1 P at 1.94 Å
Cl ×4 at 0.1709 0.8786 0.5162; neighbours 1 P at 1.95 Å
Cl ×4 at 0.3293 0.7346 0.3709; neighbours 1 P at 1.95 Å
Cl ×4 at 0.3301 0.7638 0.6236; neighbours 1 P at 1.94 Å
Cl ×4 at 0.3354 0.0169 0.1269; neighbours 1 P at 1.93 Å
Cl ×4 at 0.3316 0.5157 0.3753; neighbours 1 P at 1.93 Å
Cl ×4 at 0.3323 0.2489 0.3942; neighbours 1 P at 1.93 Å
Cl ×4 at 0.3289 0.2424 0.6112; neighbours 1 P at 1.94 Å
Cl ×4 at 0.3262 0.0063 0.8722; neighbours 1 Sn at 2.41 Å
Cl ×4 at 0.3467 0.4977 0.1249; neighbours 1 P at 2.13 Å
Cl ×2 at 0.5000 0.8609 0.4766; neighbours 1 Sn at 2.43 Å
Cl ×2 at 0.5000 0.0997 0.5045; neighbours 1 Sn at 2.43 Å
Cl ×2 at 0.5000 0.8845 0.2440; neighbours 1 Sn at 2.45 Å
Cl ×2 at 0.5000 0.1302 0.2714; neighbours 1 Sn at 2.45 Å
Cl ×2 at 0.5000 0.3816 0.0321; neighbours 1 P at 2.14 Å
Cl ×2 at 0.5000 0.4028 0.2395; neighbours 1 P at 2.16 Å
Cl ×2 at 0.5000 0.5927 0.0090; neighbours 1 P at 2.16 Å
Cl ×2 at 0.5000 0.6146 0.2171; neighbours 1 P at 2.15 Å
Cl ×2 at 0.0000 0.7592 0.1609; neighbours 1 P at 2.14 Å
Cl ×2 at 0.0000 0.7814 0.3698; neighbours 1 P at 2.14 Å
Volume 721.8 Å³ per formula unit, formation energy -2387 kJ/mol

Relaxed crystal structures (±0.04 eV/atom)

Sr2P7Cl
Space group C2/c (No. 15), 160 atoms in the conventional cell
Cell: a = 14.542 Å, b = 12.175 Å, c = 22.204 Å, β = 103.97 °
Sr ×4 at 0.0000 0.8589 0.7500; neighbours 8 P at 3.07–3.74 Å
Sr ×4 at 0.0000 0.2815 0.7500; neighbours 2 Cl at 2.90 Å, 8 P at 3.12–3.32 Å
Sr ×8 at 0.7719 0.5063 0.6122; neighbours 2 Cl at 2.98 Å, 7 P at 3.11–3.70 Å
Sr ×8 at 0.1554 0.4889 0.6060; neighbours 2 Cl at 3.02–3.18 Å, 7 P at 3.07–3.66 Å
Sr ×8 at 0.0885 0.2003 0.9466; neighbours 3 Cl at 3.01–3.05 Å, 6 P at 3.05–3.64 Å
P ×8 at 0.6668 0.5270 0.7478; neighbours 3 P at 2.19 Å, 3 Sr at 3.18–3.70 Å
P ×8 at 0.1114 0.1333 0.6676; neighbours 2 P at 2.14–2.19 Å, 3 Sr at 3.26–3.46 Å
P ×8 at 0.6559 0.6275 0.8275; neighbours 2 P at 2.14–2.19 Å, 3 Sr at 3.12–3.26 Å
P ×8 at 0.8201 0.5365 0.7555; neighbours 2 P at 2.15–2.20 Å, 2 Sr at 3.07–3.11 Å
P ×8 at 0.1969 0.2747 0.6989; neighbours 3 P at 2.14–2.35 Å, 2 Sr at 3.29–3.32 Å
P ×8 at 0.2260 0.2727 0.8076; neighbours 3 P at 2.14–2.35 Å, 2 Sr at 3.23–3.35 Å
P ×8 at 0.8318 0.7123 0.7590; neighbours 3 P at 2.15–2.22 Å, 1 Sr at 3.07 Å
P ×8 at 0.0171 0.6957 0.5823; neighbours 3 P at 2.18 Å, 2 Sr at 3.19–3.64 Å
P ×8 at 0.0744 0.3082 0.5111; neighbours 2 P at 2.14–2.18 Å, 2 Sr at 3.05–3.08 Å
P ×8 at 0.0770 0.1391 0.0884; neighbours 2 P at 2.14–2.18 Å, 2 Sr at 3.28 Å
P ×8 at 0.9120 0.7102 0.6372; neighbours 2 P at 2.15–2.18 Å, 2 Sr at 3.10–3.17 Å
P ×8 at 0.1545 0.1620 0.5078; neighbours 3 P at 2.14–2.24 Å, 1 Sr at 3.16 Å
P ×8 at 0.3372 0.3509 0.5914; neighbours 3 P at 2.15–2.25 Å, 2 Sr at 3.21–3.74 Å
P ×8 at 0.4465 0.4481 0.5575; neighbours 3 P at 2.14–2.25 Å, 1 Sr at 3.11 Å
Cl ×8 at 0.7853 0.6106 0.9968; neighbours 4 Sr at 2.98–3.02 Å
Cl ×8 at 0.0364 0.4038 0.8655; neighbours 4 Sr at 2.90–3.18 Å
Volume 238.4 Å³ per formula unit, formation energy -0.895 eV/atom

---

TiPCl9
Space group P-1 (No. 2), 22 atoms in the conventional cell
Cell: a = 6.785 Å, b = 8.789 Å, c = 9.304 Å, α = 100.47 °, β = 95.82 °, γ = 96.28 °
Ti ×2 at 0.3829 0.3654 0.3192; neighbours 6 Cl at 2.25–2.49 Å
P ×2 at 0.0498 0.1904 0.7767; neighbours 4 Cl at 1.93 Å
Cl ×2 at 0.9431 0.7140 0.7578; neighbours 1 Ti at 2.25 Å
Cl ×2 at 0.8438 0.6035 0.1151; neighbours 1 P at 1.93 Å
Cl ×2 at 0.3746 0.5862 0.2200; neighbours 1 Ti at 2.30 Å
Cl ×2 at 0.4172 0.1613 0.4375; neighbours 1 Ti at 2.29 Å
Cl ×2 at 0.4809 0.7569 0.8762; neighbours 1 Ti at 2.27 Å
Cl ×2 at 0.2851 0.5136 0.5498; neighbours 2 Ti at 2.48 Å
Cl ×2 at 0.1557 0.8996 0.1214; neighbours 1 P at 1.94 Å
Cl ×2 at 0.9371 0.1992 0.5798; neighbours 1 P at 1.93 Å
Cl ×2 at 0.2624 0.0591 0.7658; neighbours 1 P at 1.94 Å
Volume 269.1 Å³ per formula unit, formation energy -1.243 eV/atom

---

Ti2PCl13
Space group Pnma (No. 62), 128 atoms in the conventional cell
Cell: a = 28.663 Å, b = 10.351 Å, c = 11.219 Å
Ti ×4 at 0.2832 0.2500 0.2392; neighbours 6 Cl at 2.21–2.49 Å
Ti ×4 at 0.1810 0.2500 0.0845; neighbours 6 Cl at 2.20–2.51 Å
Ti ×4 at 0.0928 0.2500 0.5902; neighbours 6 Cl at 2.20–2.54 Å
Ti ×4 at 0.9896 0.2500 0.7407; neighbours 6 Cl at 2.22–2.47 Å
P ×4 at 0.3046 0.2500 0.7215; neighbours 4 Cl at 1.93 Å
P ×4 at 0.4585 0.2500 0.3027; neighbours 4 Cl at 1.93 Å
Cl ×4 at 0.3475 0.2500 0.1293; neighbours 1 Ti at 2.22 Å
Cl ×4 at 0.2004 0.2500 0.3030; neighbours 2 Ti at 2.48–2.51 Å
Cl ×8 at 0.2998 0.0886 0.3615; neighbours 1 Ti at 2.21 Å
Cl ×8 at 0.2474 0.0966 0.0953; neighbours 2 Ti at 2.48 Å
Cl ×8 at 0.1302 0.0896 0.1072; neighbours 1 Ti at 2.22 Å
Cl ×4 at 0.1863 0.2500 0.8893; neighbours 1 Ti at 2.20 Å
Cl ×4 at 0.0883 0.2500 0.3943; neighbours 1 Ti at 2.20 Å
Cl ×4 at 0.0716 0.2500 0.8097; neighbours 2 Ti at 2.47–2.54 Å
Cl ×8 at 0.1418 0.0878 0.6159; neighbours 1 Ti at 2.21 Å
Cl ×8 at 0.0254 0.0976 0.6003; neighbours 2 Ti at 2.45–2.50 Å
Cl ×8 at 0.9719 0.0888 0.8638; neighbours 1 Ti at 2.22 Å
Cl ×4 at 0.9241 0.2500 0.6336; neighbours 1 Ti at 2.23 Å
Cl ×8 at 0.3073 0.0979 0.8212; neighbours 1 P at 1.93 Å
Cl ×4 at 0.3567 0.2500 0.6113; neighbours 1 P at 1.94 Å
Cl ×4 at 0.2474 0.2500 0.6299; neighbours 1 P at 1.93 Å
Cl ×8 at 0.4235 0.0973 0.3482; neighbours 1 P at 1.94 Å
Cl ×4 at 0.5188 0.2500 0.3808; neighbours 1 P at 1.94 Å
Cl ×4 at 0.4680 0.2500 0.1326; neighbours 1 P at 1.93 Å
Volume 416.1 Å³ per formula unit, formation energy -1.401 eV/atom

---

UPCl10
Space group P-1 (No. 2), 24 atoms in the conventional cell
Cell: a = 6.921 Å, b = 7.289 Å, c = 13.516 Å, α = 90.24 °, β = 91.81 °, γ = 105.66 °
U ×1 at 0.0000 0.0000 0.0000; neighbours 6 Cl at 2.50–2.53 Å
U ×1 at 0.0000 0.0000 0.5000; neighbours 6 Cl at 2.51–2.53 Å
P ×2 at 0.3754 0.5879 0.2602; neighbours 4 Cl at 1.93 Å
Cl ×2 at 0.2587 0.8290 0.9541; neighbours 1 U at 2.53 Å
Cl ×2 at 0.7492 0.6824 0.0222; neighbours 1 U at 2.52 Å
Cl ×2 at 0.8976 0.9951 0.8207; neighbours 1 U at 2.50 Å
Cl ×2 at 0.8617 0.1936 0.3766; neighbours 1 U at 2.52 Å
Cl ×2 at 0.3316 0.0839 0.4180; neighbours 1 U at 2.51 Å
Cl ×2 at 0.8761 0.7043 0.3924; neighbours 1 U at 2.53 Å
Cl ×2 at 0.1169 0.5230 0.1905; neighbours 1 P at 1.94 Å
Cl ×2 at 0.5278 0.8399 0.2230; neighbours 1 P at 1.93 Å
Cl ×2 at 0.5205 0.4059 0.2236; neighbours 1 P at 1.94 Å
Cl ×2 at 0.3361 0.5802 0.4014; neighbours 1 P at 1.94 Å
Volume 328.1 Å³ per formula unit, formation energy -1.376 eV/atom

---

W6PCl17
Space group Imm2 (No. 44), 48 atoms in the conventional cell
Cell: a = 6.744 Å, b = 15.698 Å, c = 9.989 Å
P ×2 at 0.0000 0.0000 0.6826; neighbours 6 W at 2.36–2.44 Å
W ×4 at 0.7954 0.0000 0.8843; neighbours 5 Cl at 2.38–2.55 Å, 1 P at 2.44 Å, 1 W at 2.76 Å
W ×4 at 0.0000 0.8541 0.7400; neighbours 5 Cl at 2.32–2.42 Å, 1 P at 2.36 Å, 1 W at 2.79 Å
W ×4 at 0.5000 0.4180 0.9790; neighbours 5 Cl at 2.34–2.44 Å, 1 P at 2.41 Å, 2 W at 2.57–2.79 Å
Cl ×2 at 0.5000 0.0000 0.0435; neighbours 2 W at 2.55 Å
Cl ×2 at 0.5000 0.0000 0.7341; neighbours 2 W at 2.49 Å
Cl ×2 at 0.0000 0.0000 0.0780; neighbours 2 W at 2.38 Å
Cl ×8 at 0.7569 0.8499 0.9149; neighbours 2 W at 2.39 Å
Cl ×8 at 0.2305 0.3412 0.0809; neighbours 2 W at 2.41–2.42 Å
Cl ×4 at 0.2499 0.0000 0.3589; neighbours 2 W at 2.44 Å
Cl ×4 at 0.5000 0.2061 0.2405; neighbours 1 W at 2.32 Å
Cl ×4 at 0.0000 0.8237 0.2978; neighbours 1 W at 2.34 Å
Volume 528.8 Å³ per formula unit, formation energy -0.911 eV/atom

---

PbCl2
Space group Pnma (No. 62), 12 atoms in the conventional cell
Cell: a = 7.550 Å, b = 4.487 Å, c = 8.998 Å
Pb ×4 at 0.7629 0.7500 0.9074; neighbours 7 Cl at 2.81–3.07 Å
Cl ×4 at 0.9795 0.7500 0.1611; neighbours 3 Pb at 2.81–3.03 Å
Cl ×4 at 0.1420 0.2500 0.4243; neighbours 4 Pb at 2.86–3.07 Å
Volume 76.2 Å³ per formula unit, formation energy -1.239 eV/atom